# Mixtures of solids and their lowest-energy products at 0 K (calculated, machine-learned potential)

PbI2 + Co: no products of lower energy found

4 BI3 + 3 Hf → 4 B + 3 HfI4
Formation energies (kJ/mol): BI3 -40.0; Hf 0.0; B 0.0; HfI4 -496.3.
ΔE = 4×(0.0) + 3×(-496.3) − 4×(-40.0) − 3×(0.0) ≈ -1329 ± 40 kJ/mol

CaTe + PuTe2: no products of lower energy found

* * *

3 PdF2 + 2 Dy -> 3 Pd + 2 DyF3   -24.02 ± 0.2 eV
LuCl3 + GaCl3: no products of lower energy found
2 GeSe + Ti -> 2 Ge + TiSe2   -2.72 ± 0.19 eV